Relaxed crystal structures (calculated, machine-learned potential, ±0.7 kcal/mol per atom)

Co2P2O11
Space group Pc (No. 7), 120 atoms in the conventional cell
Cell: a = 11.701 Å, b = 7.706 Å, c = 16.875 Å, β = 91.43 °
Co ×2 at 0.3780 0.2761 0.2621; neighbours 6 O at 1.78–1.98 Å
Co ×2 at 0.6200 0.7631 0.2391; neighbours 6 O at 1.79–1.93 Å
Co ×2 at 0.1290 0.2197 0.7630; neighbours 6 O at 1.76–1.95 Å
Co ×2 at 0.8762 0.7249 0.7353; neighbours 6 O at 1.78–1.99 Å
Co ×2 at 0.3837 0.9125 0.2586; neighbours 6 O at 1.77–1.99 Å
Co ×2 at 0.6188 0.4035 0.2413; neighbours 6 O at 1.77–1.98 Å
Co ×2 at 0.1200 0.5834 0.7559; neighbours 6 O at 1.78–2.03 Å
Co ×2 at 0.8916 0.0888 0.7436; neighbours 6 O at 1.80–1.92 Å
P ×2 at 0.2039 0.0982 0.3666; neighbours 4 O at 1.50–1.62 Å
P ×2 at 0.7985 0.5880 0.1352; neighbours 4 O at 1.49–1.60 Å
P ×2 at 0.3067 0.4071 0.8673; neighbours 4 O at 1.50–1.62 Å
P ×2 at 0.6973 0.9185 0.6353; neighbours 4 O at 1.48–1.59 Å
P ×2 at 0.5760 0.0903 0.3569; neighbours 4 O at 1.50–1.57 Å
P ×2 at 0.4277 0.5922 0.1425; neighbours 4 O at 1.50–1.57 Å
P ×2 at 0.9259 0.3948 0.8503; neighbours 4 O at 1.45–1.64 Å
P ×2 at 0.0681 0.9007 0.6415; neighbours 4 O at 1.50–1.58 Å
O ×2 at 0.5342 0.2539 0.3083; neighbours 1 P at 1.57 Å, 2 Co at 1.91–1.98 Å
O ×2 at 0.4684 0.7558 0.1914; neighbours 1 P at 1.57 Å, 2 Co at 1.93 Å
O ×2 at 0.9795 0.2303 0.8112; neighbours 1 P at 1.57 Å, 2 Co at 1.87–1.95 Å
O ×2 at 0.0297 0.7360 0.6877; neighbours 1 P at 1.56 Å, 2 Co at 1.94–1.99 Å
O ×2 at 0.5437 0.9385 0.2989; neighbours 1 P at 1.57 Å, 2 Co at 1.92–1.99 Å
O ×2 at 0.4617 0.4377 0.1985; neighbours 1 P at 1.57 Å, 2 Co at 1.93–1.98 Å
O ×2 at 0.9567 0.5426 0.7901; neighbours 1 P at 1.57 Å, 2 Co at 1.92–2.03 Å
O ×2 at 0.0396 0.0527 0.7003; neighbours 1 P at 1.58 Å, 2 Co at 1.92–1.95 Å
O ×2 at 0.3254 0.0926 0.3231; neighbours 1 P at 1.62 Å, 2 Co at 1.86–1.90 Å
O ×2 at 0.6782 0.5821 0.1779; neighbours 1 P at 1.60 Å, 2 Co at 1.87 Å
O ×2 at 0.1832 0.4083 0.8222; neighbours 1 P at 1.62 Å, 2 Co at 1.87–1.89 Å
O ×2 at 0.8196 0.9168 0.6786; neighbours 1 P at 1.59 Å, 2 Co at 1.87–1.90 Å
O ×2 at 0.3564 0.4169 0.3515; neighbours 1 P at 1.50 Å, 1 Co at 1.88 Å
O ×2 at 0.6507 0.9055 0.1497; neighbours 1 P at 1.48 Å, 1 Co at 1.91 Å
O ×2 at 0.1577 0.0823 0.8540; neighbours 1 P at 1.50 Å, 1 Co at 1.89 Å
O ×2 at 0.8439 0.5922 0.6420; neighbours 1 P at 1.49 Å, 1 Co at 1.91 Å
O ×2 at 0.3746 0.7445 0.3389; neighbours 1 P at 1.50 Å, 1 Co at 1.88 Å
O ×2 at 0.6265 0.2318 0.1614; neighbours 1 P at 1.50 Å, 1 Co at 1.89 Å
O ×2 at 0.1304 0.7587 0.8329; neighbours 1 P at 1.50 Å, 1 Co at 1.88 Å
O ×2 at 0.8744 0.2703 0.6667; neighbours 1 P at 1.50 Å, 1 Co at 1.91 Å
O ×2 at 0.4005 0.0969 0.1945; neighbours 2 Co at 1.80 Å
O ×2 at 0.5931 0.5876 0.3052; neighbours 2 Co at 1.79–1.81 Å
O ×2 at 0.1015 0.3957 0.6933; neighbours 2 Co at 1.80–1.82 Å
O ×2 at 0.9074 0.9006 0.8057; neighbours 2 Co at 1.80–1.83 Å
O ×2 at 0.2494 0.3453 0.2131; neighbours 2 Co at 1.78 Å
O ×2 at 0.7611 0.8142 0.2938; neighbours 1 O at 1.47 Å, 2 Co at 1.91 Å
O ×2 at 0.2527 0.1538 0.7135; neighbours 2 Co at 1.76 Å
O ×2 at 0.7511 0.6607 0.7858; neighbours 2 Co at 1.77 Å
O ×2 at 0.2293 0.1267 0.4558; neighbours 1 P at 1.54 Å
O ×2 at 0.7796 0.6470 0.0480; neighbours 1 P at 1.55 Å
O ×2 at 0.2851 0.3938 0.9570; neighbours 1 P at 1.54 Å
O ×2 at 0.7086 0.8765 0.5459; neighbours 1 P at 1.55 Å
O ×2 at 0.6995 0.0994 0.3820; neighbours 1 P at 1.50 Å
O ×2 at 0.3037 0.5987 0.1184; neighbours 1 P at 1.50 Å
O ×2 at 0.7908 0.3419 0.8395; neighbours 1 O at 1.47 Å, 1 P at 1.64 Å
O ×2 at 0.1908 0.8991 0.6180; neighbours 1 P at 1.50 Å
O ×2 at 0.5155 0.0744 0.4348; neighbours 1 P at 1.52 Å
O ×2 at 0.4872 0.5794 0.0639; neighbours 1 P at 1.52 Å
O ×2 at 0.9533 0.4346 0.9324; neighbours 1 P at 1.45 Å
O ×2 at 0.0047 0.9227 0.5628; neighbours 1 P at 1.52 Å
O ×2 at 0.3376 0.8184 0.4933; neighbours 1 O at 1.17 Å
O ×2 at 0.4135 0.2006 0.0389; neighbours 1 O at 1.17 Å
O ×2 at 0.1469 0.6778 0.9874; neighbours 1 O at 1.17 Å
O ×2 at 0.0812 0.2864 0.5356; neighbours 1 O at 1.17 Å
Volume 190.1 Å³ per formula unit, formation energy −421 kcal/mol

Co3P4O14
Space group P-1 (No. 2), 21 atoms in the conventional cell
Cell: a = 5.538 Å, b = 6.785 Å, c = 7.216 Å, α = 99.57 °, β = 91.79 °, γ = 109.52 °
Co ×1 at 0.0000 0.0000 0.0000; neighbours 6 O at 1.98–2.49 Å
Co ×2 at 0.3504 0.5232 0.3269; neighbours 5 O at 1.83–2.11 Å
P ×2 at 0.0724 0.2911 0.6736; neighbours 4 O at 1.48–1.59 Å
P ×2 at 0.6353 0.2999 0.0624; neighbours 4 O at 1.48–1.60 Å
O ×2 at 0.7603 0.1455 0.0975; neighbours 1 P at 1.48 Å, 1 Co at 1.98 Å
O ×2 at 0.3924 0.2850 0.1699; neighbours 1 P at 1.56 Å, 2 Co at 1.90–2.49 Å
O ×2 at 0.8420 0.5319 0.1398; neighbours 2 P at 1.59 Å
O ×2 at 0.3025 0.3526 0.5500; neighbours 1 P at 1.56 Å, 2 Co at 1.94–2.11 Å
O ×2 at 0.8533 0.3317 0.5690; neighbours 1 P at 1.53 Å, 1 Co at 1.83 Å
O ×2 at 0.5686 0.3000 0.8589; neighbours 1 P at 1.50 Å, 1 Co at 1.91 Å
O ×2 at 0.9946 0.9160 0.2649; neighbours 1 P at 1.48 Å, 1 Co at 2.08 Å
Volume 250.9 Å³ per formula unit, formation energy −965 kcal/mol

CoP2O7
Space group P2_1/c (No. 14), 40 atoms in the conventional cell
Cell: a = 6.907 Å, b = 9.027 Å, c = 8.412 Å, β = 108.35 °
Co ×4 at 0.6840 0.0467 0.7840; neighbours 5 O at 1.86–2.04 Å
P ×4 at 0.4948 0.6976 0.4543; neighbours 4 O at 1.51–1.60 Å
P ×4 at 0.1100 0.2310 0.7584; neighbours 4 O at 1.49–1.57 Å
O ×4 at 0.5064 0.1398 0.5932; neighbours 1 P at 1.52 Å, 1 Co at 1.88 Å
O ×4 at 0.2861 0.1684 0.9116; neighbours 2 P at 1.57–1.60 Å
O ×4 at 0.9082 0.3095 0.2752; neighbours 1 P at 1.49 Å, 1 Co at 2.04 Å
O ×4 at 0.1431 0.1066 0.2376; neighbours 1 P at 1.50 Å, 1 Co at 1.87 Å
O ×4 at 0.6647 0.1614 0.9623; neighbours 1 P at 1.52 Å, 1 Co at 1.86 Å
O ×4 at 0.4865 0.9037 0.8099; neighbours 1 P at 1.51 Å, 1 Co at 1.94 Å
O ×4 at 0.8939 0.8656 0.3956; neighbours 1 P at 1.55 Å
Volume 124.4 Å³ per formula unit, formation energy −414 kcal/mol

Co3P4O16
Space group P1 (No. 1), 23 atoms in the conventional cell
Cell: a = 4.992 Å, b = 7.534 Å, c = 7.544 Å, α = 84.04 °, β = 86.58 °, γ = 87.36 °
Co ×1 at 0.0011 0.5256 0.5187; neighbours 5 O at 1.81–1.99 Å
Co ×1 at 0.3952 0.0708 0.3846; neighbours 5 O at 1.79–2.16 Å
Co ×1 at 0.4923 0.9859 0.9692; neighbours 6 O at 1.87–2.33 Å
P ×1 at 0.4936 0.6854 0.3089; neighbours 4 O at 1.51–1.56 Å
P ×1 at 0.0217 0.8187 0.7930; neighbours 4 O at 1.51–1.57 Å
P ×1 at 0.9698 0.1740 0.1972; neighbours 4 O at 1.53–1.56 Å
P ×1 at 0.5082 0.3262 0.6929; neighbours 4 O at 1.51–1.57 Å
O ×1 at 0.9477 0.7596 0.6175; neighbours 1 P at 1.51 Å, 1 Co at 1.99 Å
O ×1 at 0.1840 0.0313 0.1516; neighbours 1 P at 1.53 Å, 2 Co at 2.04–2.16 Å
O ×1 at 0.9316 0.3315 0.0487; neighbours 1 P at 1.56 Å
O ×1 at 0.4687 0.8364 0.4334; neighbours 1 P at 1.54 Å, 1 Co at 1.79 Å
O ×1 at 0.7936 0.4053 0.6914; neighbours 1 P at 1.57 Å, 1 Co at 1.81 Å
O ×1 at 0.7100 0.5468 0.3708; neighbours 1 P at 1.53 Å, 1 Co at 1.87 Å
O ×1 at 0.2180 0.5932 0.3231; neighbours 1 P at 1.56 Å, 1 Co at 1.82 Å
O ×1 at 0.3037 0.4816 0.6523; neighbours 1 P at 1.54 Å, 1 Co at 1.86 Å
O ×1 at 0.8278 0.9675 0.8482; neighbours 1 P at 1.52 Å, 1 Co at 1.87 Å
O ×1 at 0.4456 0.2348 0.8782; neighbours 1 P at 1.52 Å, 1 Co at 1.94 Å
O ×1 at 0.5237 0.1950 0.5530; neighbours 1 P at 1.51 Å, 1 Co at 1.82 Å
O ×1 at 0.0646 0.2271 0.3731; neighbours 1 P at 1.53 Å, 1 Co at 1.98 Å
O ×1 at 0.0515 0.6645 0.9476; neighbours 1 P at 1.57 Å
O ×1 at 0.3095 0.8818 0.7920; neighbours 1 P at 1.53 Å, 1 Co at 1.91 Å
O ×1 at 0.6833 0.1095 0.2001; neighbours 1 P at 1.53 Å, 2 Co at 1.95–2.33 Å
O ×1 at 0.5482 0.7594 0.1171; neighbours 1 P at 1.51 Å, 1 Co at 1.96 Å
Volume 281.5 Å³ per formula unit, formation energy −861 kcal/mol